Median bond lengths in relaxed crystals (calculated, machine-learned potential)

bond  neighbours  average length, median (Å)  average length, middle 80% (Å)  crystals  example
Zr–F  4           2.11                        2.03–2.34                       7         FeZr3F6
Zr–F  6           2.01                        2.00–2.02                       63        LaZrF7
Zr–F  7           2.06                        2.04–2.09                       58        NaNiZr2F11
Zr–F  8           2.12                        2.10–2.16                       56        KZrSnF7